## Crystal structures (computed, ±0.05 eV per atom)

### Ba10N5Br4Cl
Space group R-3m (No. 166), 60 atoms in the conventional cell
Cell: a = 4.113 Å, c = 116.048 Å
Ba ×6 at 0.6667 0.3333 0.9804
Ba ×6 at 0.0000 0.0000 0.8460
Ba ×6 at 0.3333 0.6667 0.9132
Ba ×6 at 0.3333 0.6667 0.7115
Ba ×6 at 0.6667 0.3333 0.7787
Br ×6 at 0.6667 0.3333 0.7325
Br ×6 at 0.0000 0.0000 0.7998
N ×6 at 0.3333 0.6667 0.9679
N ×3 at 0.6667 0.3333 0.8333
N ×6 at 0.0000 0.0000 0.9006
Cl ×3 at 0.3333 0.6667 0.6667
Volume 566.8 Å³ per formula unit, formation energy -29.21 eV per formula unit

---

### CeSe2
Space group P-62m (No. 189), 9 atoms in the conventional cell
Cell: a = 7.679 Å, c = 4.166 Å
Ce ×2 at 0.6667 0.3333 0.0000
Ce ×1 at 0.0000 0.0000 0.5000
Se ×3 at 0.7410 0.7410 0.0000
Se ×3 at 0.4026 0.4026 0.5000
Volume 70.9 Å³ per formula unit, formation energy -5.34 eV per formula unit

---

### Er11Ge10
Space group I4/mmm (No. 139), 84 atoms in the conventional cell
Cell: a = 10.710 Å, c = 16.107 Å
Er ×16 at 0.2514 0.0000 0.8110
Er ×8 at 0.1827 0.1827 0.0000
Er ×4 at 0.0000 0.0000 0.6609
Er ×16 at 0.3233 0.0000 0.6029
Ge ×8 at 0.0000 0.3636 0.0000
Ge ×4 at 0.0000 0.0000 0.8885
Ge ×8 at 0.3791 0.3791 0.0000
Ge ×4 at 0.5000 0.0000 0.7500
Ge ×16 at 0.2092 0.2092 0.6810
Volume 461.8 Å³ per formula unit, formation energy -19.90 eV per formula unit

---

### Li2NiTi2O6
Space group Cmce (No. 64), 44 atoms in the conventional cell
Cell: a = 8.855 Å, b = 5.034 Å, c = 10.205 Å
Li ×8 at 0.7500 0.9132 0.2500
Ti ×8 at 0.6606 0.0000 0.0000
Ni ×4 at 0.5000 0.0000 0.5000
O ×8 at 0.5000 0.1534 0.0998
O ×16 at 0.6815 0.8230 0.6074
Volume 113.7 Å³ per formula unit, formation energy -28.62 eV per formula unit

---

### PbInCl3
Space group Cmcm (No. 63), 20 atoms in the conventional cell
Cell: a = 4.230 Å, b = 13.347 Å, c = 10.554 Å
In ×4 at 0.0000 0.2511 0.2500
Pb ×4 at 0.0000 0.0000 0.0000
Cl ×8 at 0.0000 0.3596 0.9461
Cl ×4 at 0.5000 0.4200 0.2500
Volume 149.0 Å³ per formula unit, formation energy -5.45 eV per formula unit

---

### Pr3Al
Space group P6_3/mmc (No. 194), 8 atoms in the conventional cell
Cell: a = 6.931 Å, c = 5.416 Å
Pr ×6 at 0.1776 0.3553 0.7500
Al ×2 at 0.6667 0.3333 0.7500
Volume 112.7 Å³ per formula unit, formation energy -0.93 eV per formula unit